Relaxed crystal structures (calculated, ±1.2 kcal/mol per atom)

AgAu2Ge
Space group I-4m2 (No. 119), 8 atoms in the conventional cell
Cell: a = 4.019 Å, c = 8.344 Å
Ag ×2 at 0.5000 0.5000 0.0000; neighbours 8 Au at 2.84–2.90 Å, 4 Ge at 2.90 Å
Ge ×2 at 0.0000 0.5000 0.7500; neighbours 8 Au at 2.84–2.90 Å, 4 Ag at 2.90 Å
Au ×2 at 0.0000 0.0000 0.0000; neighbours 4 Ag at 2.84 Å, 4 Au at 2.90 Å, 4 Ge at 2.90 Å
Au ×2 at 0.5000 0.0000 0.7500; neighbours 4 Ge at 2.84 Å, 4 Au at 2.90 Å, 4 Ag at 2.90 Å
Volume 67.4 Å³ per formula unit, formation energy 9 kcal/mol

Ho2AgAu
Space group Fm-3m (No. 225), 16 atoms in the conventional cell
Cell: a = 7.096 Å
Ho ×8 at 0.7500 0.2500 0.7500; neighbours 4 Au at 3.07 Å, 4 Ag at 3.07 Å, 6 Ho at 3.55 Å
Ag ×4 at 0.5000 0.5000 0.5000; neighbours 8 Ho at 3.07 Å
Au ×4 at 0.5000 0.0000 0.5000; neighbours 8 Ho at 3.07 Å
Volume 89.3 Å³ per formula unit, formation energy −54 kcal/mol

AgAuI4O12
Space group Pc (No. 7), 36 atoms in the conventional cell
Cell: a = 7.952 Å, b = 5.623 Å, c = 12.726 Å, β = 107.21 °
Ag ×2 at 0.0282 0.8582 0.0307; neighbours 6 O at 2.39–2.74 Å
Au ×2 at 0.4993 0.7485 0.9986; neighbours 4 O at 1.98 Å
I ×2 at 0.3167 0.4278 0.1624; neighbours 3 O at 1.77–1.89 Å
I ×2 at 0.6869 0.9352 0.3382; neighbours 3 O at 1.78–1.89 Å
I ×2 at 0.1949 0.1217 0.8314; neighbours 4 O at 1.80–2.45 Å
I ×2 at 0.8067 0.6115 0.6690; neighbours 3 O at 1.79–1.88 Å
O ×2 at 0.4275 0.7086 0.1342; neighbours 1 I at 1.89 Å, 1 Au at 1.98 Å
O ×2 at 0.5659 0.2103 0.3619; neighbours 1 I at 1.89 Å, 1 Au at 1.98 Å
O ×2 at 0.1249 0.5872 0.1812; neighbours 2 I at 1.85–2.45 Å, 1 Ag at 2.39 Å
O ×2 at 0.8795 0.0928 0.3235; neighbours 1 I at 1.83 Å, 1 Ag at 2.57 Å
O ×2 at 0.1677 0.9351 0.7119; neighbours 1 I at 1.81 Å, 1 Ag at 2.53 Å
O ×2 at 0.8324 0.4208 0.7855; neighbours 1 I at 1.79 Å
O ×2 at 0.4088 0.2555 0.8560; neighbours 1 I at 1.80 Å
O ×2 at 0.5939 0.7511 0.6462; neighbours 1 I at 1.81 Å
O ×2 at 0.2137 0.3344 0.0254; neighbours 1 I at 1.77 Å
O ×2 at 0.7864 0.8550 0.4784; neighbours 1 I at 1.78 Å, 1 Ag at 2.45 Å
O ×2 at 0.2562 0.8669 0.9320; neighbours 1 I at 1.89 Å, 1 Au at 1.98 Å, 1 Ag at 2.49 Å
O ×2 at 0.7429 0.3679 0.5635; neighbours 1 I at 1.88 Å, 1 Au at 1.98 Å, 1 Ag at 2.74 Å
Volume 271.8 Å³ per formula unit, formation energy −112 kcal/mol

AgAu2In
Space group I-4m2 (No. 119), 8 atoms in the conventional cell
Cell: a = 4.069 Å, c = 8.442 Å
In ×2 at 0.5000 0.5000 0.5000; neighbours 8 Au at 2.88–2.93 Å, 4 Ag at 2.93 Å
Ag ×2 at 0.0000 0.5000 0.7500; neighbours 8 Au at 2.88–2.93 Å, 4 In at 2.93 Å
Au ×2 at 0.0000 0.0000 0.5000; neighbours 4 In at 2.88 Å, 4 Ag at 2.93 Å, 4 Au at 2.93 Å
Au ×2 at 0.5000 0.0000 0.7500; neighbours 4 Ag at 2.88 Å, 4 In at 2.93 Å, 4 Au at 2.93 Å
Volume 69.9 Å³ per formula unit, formation energy −15 kcal/mol

Ag2AuIn
Space group Cm (No. 8), 8 atoms in the conventional cell
Cell: a = 9.620 Å, b = 3.059 Å, c = 4.928 Å, β = 102.76 °
In ×2 at 0.1226 0.0000 0.9875; neighbours 3 Au at 2.85–2.89 Å, 7 Ag at 2.89–2.98 Å, 2 In at 3.06 Å
Ag ×2 at 0.1267 0.5000 0.4906; neighbours 5 Ag at 2.86–3.06 Å, 4 In at 2.89 Å, 3 Au at 2.90–3.00 Å
Ag ×2 at 0.3759 0.5000 0.2634; neighbours 5 Ag at 2.86–3.06 Å, 4 Au at 2.88–2.92 Å, 3 In at 2.94–2.98 Å
Au ×2 at 0.3749 0.0000 0.7585; neighbours 3 In at 2.85–2.89 Å, 7 Ag at 2.88–3.00 Å, 2 Au at 3.06 Å
Volume 70.7 Å³ per formula unit, formation energy −9 kcal/mol

La2AgAu
Space group Pm (No. 6), 4 atoms in the conventional cell
Cell: a = 5.280 Å, b = 3.768 Å, c = 5.319 Å, β = 90.16 °
La ×1 at 0.1226 0.0000 0.6358; neighbours 4 Ag at 3.21–3.31 Å, 4 Au at 3.24–3.26 Å, 6 La at 3.65–3.85 Å
La ×1 at 0.6273 0.0000 0.1143; neighbours 4 Au at 3.21–3.31 Å, 4 Ag at 3.24–3.26 Å, 6 La at 3.65–3.85 Å
Ag ×1 at 0.1299 0.5000 0.1469; neighbours 8 La at 3.21–3.31 Å
Au ×1 at 0.6201 0.5000 0.6030; neighbours 8 La at 3.21–3.31 Å
Volume 105.8 Å³ per formula unit, formation energy −42 kcal/mol

LaAg2Au
Space group R3m (No. 160), 12 atoms in the conventional cell
Cell: a = 4.716 Å, c = 13.996 Å
La ×3 at 0.6667 0.3333 0.3331; neighbours 10 Ag at 3.06–3.60 Å, 4 Au at 3.10–3.14 Å, 6 La at 4.72 Å
Ag ×3 at 0.3333 0.6667 0.1645; neighbours 3 Ag at 2.81 Å, 3 Au at 2.84 Å, 6 La at 3.57–3.60 Å
Ag ×3 at 0.6667 0.3333 0.1143; neighbours 3 Ag at 2.81 Å, 4 La at 3.06–3.16 Å, 3 Au at 3.11 Å
Au ×3 at 0.0000 0.0000 0.2215; neighbours 6 Ag at 2.84–3.11 Å, 4 La at 3.10–3.14 Å
Volume 89.9 Å³ per formula unit, formation energy −31 kcal/mol

LaAgAu2
Space group Fm-3m (No. 225), 16 atoms in the conventional cell
Cell: a = 7.043 Å
La ×4 at 0.5000 0.0000 0.5000; neighbours 8 Au at 3.05 Å, 6 Ag at 3.52 Å, 12 La at 4.98 Å
Ag ×4 at 0.5000 0.0000 0.0000; neighbours 8 Au at 3.05 Å, 6 La at 3.52 Å
Au ×8 at 0.7500 0.7500 0.7500; neighbours 4 La at 3.05 Å, 4 Ag at 3.05 Å
Volume 87.3 Å³ per formula unit, formation energy −45 kcal/mol

* * *

Relaxed crystal structure

MgAgAu2
Space group I4/mmm (No. 139), 8 atoms in the conventional cell
Cell: a = 4.085 Å, c = 8.010 Å
Mg ×2 at 0.5000 0.5000 0.5000; neighbours 8 Au at 2.86 Å, 4 Ag at 2.89 Å
Ag ×2 at 0.0000 0.0000 0.5000; neighbours 8 Au at 2.86 Å, 4 Mg at 2.89 Å
Au ×4 at 0.5000 0.0000 0.7500; neighbours 4 Mg at 2.86 Å, 4 Ag at 2.86 Å, 4 Au at 2.89 Å
Volume 66.8 Å³ per formula unit, formation energy -30 kcal/mol